## Crystal structures of TiW2O8 (calculated, from a machine-learned potential, ±1.7 kcal/mol)

1) P-1, 142.2 Å³ per formula unit, relative energy 8.8 kcal/mol
   Ti: 6 O at 1.93–1.96 Å
   W: 6 O at 1.69–2.46 Å
   O: 1 W at 1.69 Å
   O: 1 W at 1.81 Å, 1 Ti at 1.96 Å
   O: 1 Ti at 1.96 Å, 2 W at 1.96–2.13 Å
   O: 2 W at 1.90–2.46 Å, 1 Ti at 1.93 Å
2) P2/c, 126.8 Å³ per formula unit, relative energy 0.0 kcal/mol
   Ti: 6 O at 1.91–2.00 Å
   W: 6 O at 1.77–2.22 Å
   O: 1 W at 1.81 Å, 1 Ti at 1.91 Å
   O: 1 Ti at 1.96 Å, 2 W at 2.07 Å
   O: 1 W at 1.77 Å, 1 Ti at 2.00 Å
   O: 2 W at 1.77–2.22 Å

## Relaxed crystal structures (±1.2 kcal/mol per atom)

### TiWP2
Space group Imm2 (No. 44), 8 atoms in the conventional cell
Cell: a = 3.204 Å, b = 3.273 Å, c = 11.113 Å
Ti ×2; neighbours 6 P at 2.46–2.48 Å, 4 W at 3.18–3.25 Å, 4 Ti at 3.20–3.27 Å
P ×2; neighbours 2 Ti at 2.48 Å, 4 W at 2.49 Å
P ×2; neighbours 2 W at 2.44 Å, 4 Ti at 2.46 Å
W ×2; neighbours 6 P at 2.44–2.49 Å, 4 Ti at 3.18–3.25 Å, 4 W at 3.20–3.27 Å
Volume 58.3 Å³ per formula unit, formation energy -78 kcal/mol

### AlFeF5
Space group Immm (No. 71), 14 atoms in the conventional cell
Cell: a = 3.543 Å, b = 6.161 Å, c = 7.437 Å
Al ×2; neighbours 6 F at 1.77–1.81 Å
Fe ×2; neighbours 6 F at 1.94–2.18 Å
F ×4; neighbours 1 Al at 1.81 Å, 2 Fe at 2.18 Å
F ×4; neighbours 1 Al at 1.78 Å, 1 Fe at 1.94 Å
F ×2; neighbours 2 Al at 1.77 Å
Volume 81.2 Å³ per formula unit, formation energy -531 kcal/mol

### TlNbBr4O
Space group C2 (No. 5), 14 atoms in the conventional cell
Cell: a = 12.937 Å, b = 3.997 Å, c = 7.575 Å, β = 107.59 °
Nb ×2; neighbours 2 O at 1.75–2.25 Å, 4 Br at 2.54 Å
Tl ×2; neighbours 8 Br at 3.29–3.39 Å
Br ×4; neighbours 1 Nb at 2.55 Å, 2 Tl at 3.34–3.39 Å
Br ×4; neighbours 1 Nb at 2.54 Å, 2 Tl at 3.29–3.35 Å
O ×2; neighbours 2 Nb at 1.75–2.25 Å
Volume 186.7 Å³ per formula unit, formation energy -216 kcal/mol

### ZnAlH10O7F5
Space group P1 (No. 1), 48 atoms in the conventional cell
Cell: a = 6.200 Å, b = 8.525 Å, c = 8.942 Å, α = 102.17 °, β = 94.79 °, γ = 93.97 °
Al ×1; neighbours 6 F at 1.81–1.82 Å
Al ×1; neighbours 4 F at 1.66–1.69 Å
Zn ×1; neighbours 6 O at 2.05–2.18 Å
Zn ×1; neighbours 4 O at 1.97–2.03 Å
H ×1; neighbours 1 O at 0.98 Å
H ×1; neighbours 1 O at 0.98 Å
H ×1; neighbours 1 O at 0.99 Å
H ×1; neighbours 1 O at 0.98 Å
H ×1; neighbours 1 O at 0.98 Å
H ×1; neighbours 1 O at 0.98 Å
H ×1; neighbours 1 O at 0.98 Å
H ×1; neighbours 1 O at 0.97 Å
H ×1; neighbours 1 O at 0.98 Å
H ×1; neighbours 1 O at 0.98 Å
H ×1; neighbours 1 O at 0.98 Å
H ×1; neighbours 1 O at 0.97 Å
H ×1; neighbours 1 O at 0.98 Å
H ×1; neighbours 1 O at 0.97 Å
H ×1; neighbours 1 O at 0.98 Å
H ×1; neighbours 1 O at 0.98 Å
H ×1; neighbours 1 O at 0.99 Å
H ×1; neighbours 1 O at 0.97 Å
H ×1; neighbours 1 O at 0.99 Å
H ×1; neighbours 1 O at 0.97 Å
O ×1; neighbours 2 H at 0.98 Å, 1 Zn at 2.14 Å
O ×1; neighbours 2 H at 0.97–0.98 Å, 1 Zn at 2.07 Å
O ×1; neighbours 2 H at 0.97 Å, 1 Zn at 2.03 Å
O ×1; neighbours 2 H at 0.97–0.99 Å, 1 Zn at 2.03 Å
O ×1; neighbours 2 H at 0.98 Å, 1 Zn at 2.05 Å
O ×1; neighbours 2 H at 0.97 Å, 1 Zn at 2.18 Å
O ×1; neighbours 2 H at 0.98 Å, 1 Zn at 2.06 Å
O ×1; neighbours 2 H at 0.97 Å, 1 Zn at 2.10 Å
O ×1; neighbours 1 O at 1.21 Å
O ×1; neighbours 1 O at 1.21 Å
O ×1; neighbours 2 H at 0.98 Å, 1 Zn at 1.97 Å
O ×1; neighbours 2 H at 0.98 Å, 1 Zn at 1.99 Å
O ×1; neighbours 1 O at 1.21 Å
O ×1; neighbours 1 O at 1.21 Å
F ×1; neighbours 1 Al at 1.82 Å
F ×1; neighbours 1 Al at 1.67 Å
F ×1; neighbours 1 Al at 1.82 Å
F ×1; neighbours 1 Al at 1.69 Å
F ×1; neighbours 1 Al at 1.81 Å
F ×1; neighbours 1 Al at 1.67 Å
F ×1; neighbours 1 Al at 1.81 Å
F ×1; neighbours 1 Al at 1.66 Å
F ×1; neighbours 1 Al at 1.81 Å
F ×1; neighbours 1 Al at 1.81 Å
Volume 229.3 Å³ per formula unit, formation energy -913 kcal/mol

### Li2PtHg
Space group I-4m2 (No. 119), 8 atoms in the conventional cell
Cell: a = 3.924 Å, c = 7.871 Å
Li ×2; neighbours 4 Pt at 2.77 Å, 4 Hg at 2.78 Å, 4 Li at 2.78 Å
Li ×2; neighbours 4 Hg at 2.77 Å, 4 Li at 2.78 Å, 4 Pt at 2.78 Å
Hg ×2; neighbours 8 Li at 2.77 Å, 4 Pt at 2.78 Å
Pt ×2; neighbours 8 Li at 2.77 Å, 4 Hg at 2.78 Å
Volume 60.6 Å³ per formula unit, formation energy -38 kcal/mol
Same arrangement of atoms: FeIr2Al, Pd2AuSn, AgAu2Ge, MnTc2Sb

### MnSO5
Space group C2/c (No. 15), 28 atoms in the conventional cell
Cell: a = 6.419 Å, b = 7.817 Å, c = 6.709 Å, β = 115.14 °
Mn ×4; neighbours 6 O at 1.79–1.94 Å
S ×4; neighbours 4 O at 1.47 Å
O ×4; neighbours 2 Mn at 1.79 Å
O ×8; neighbours 1 S at 1.47 Å, 1 Mn at 1.94 Å
O ×8; neighbours 1 S at 1.47 Å, 1 Mn at 1.94 Å
Volume 76.2 Å³ per formula unit, formation energy -243 kcal/mol

## Crystal structures of Mg2VWO6 (±7 meV/atom)

A) P2_1/c, 101.2 Å³ per formula unit, energy above the lowest 23 meV/atom; a = 5.115 Å, b = 5.283 Å, c = 9.052 Å, β = 124.2 °
   Mg: 6 O at 2.03–2.52 Å
   V: 6 O at 1.99–2.07 Å
   W: 6 O at 1.92–1.96 Å
   O: 1 W at 1.92–1.96 Å, 1 V at 1.99–2.07 Å, 2 Mg at 2.03–2.52 Å
B) P1, 103.6 Å³ per formula unit, energy above the lowest 0 meV/atom; a = 5.083 Å, b = 5.102 Å, c = 5.433 Å, α = 62.4 °, β = 62.4 °, γ = 60.6 °
   Mg: 6 O at 2.00–2.25 Å
   V: 6 O at 1.94–2.10 Å
   W: 6 O at 1.88–2.04 Å
   O: 1 W at 1.88–2.04 Å, 2 Mg at 2.00–2.25 Å, 1 V at 1.94–2.10 Å